## Crystal structures (computed, ±0.03 eV per atom)

### MgAu4Se4Cl4O12
Space group P1 (No. 1), 25 atoms in the conventional cell
Cell: a = 4.202 Å, b = 9.999 Å, c = 10.861 Å, α = 95.58 °, β = 96.13 °, γ = 90.72 °
Mg ×1 at 0.9919 0.7613 0.2486; neighbours 4 O at 2.09–2.35 Å, 2 Cl at 2.44–2.71 Å
Au ×1 at 0.8950 0.4525 0.1638; neighbours 1 O at 2.03 Å, 1 Cl at 2.26 Å
Au ×1 at 0.9978 0.0067 0.0078; neighbours 4 O at 1.95–2.02 Å
Au ×1 at 0.9478 0.5665 0.8178; neighbours 3 O at 1.96–2.03 Å, 1 Cl at 2.24 Å
Au ×1 at 0.0327 0.9719 0.5125; neighbours 2 O at 2.00 Å, 2 Cl at 2.27 Å
Se ×1 at 0.2864 0.1110 0.2819; neighbours 3 O at 1.61–1.87 Å
Se ×1 at 0.7269 0.2737 0.8917; neighbours 3 O at 1.65–1.75 Å
Se ×1 at 0.3796 0.7540 0.0303; neighbours 3 O at 1.67–1.77 Å
Se ×1 at 0.7066 0.8684 0.7422; neighbours 3 O at 1.70–1.72 Å
Cl ×1 at 0.5706 0.5296 0.6550; neighbours 1 Au at 2.24 Å
Cl ×1 at 0.1570 0.5559 0.3402; neighbours 1 Au at 2.26 Å, 1 Mg at 2.44 Å
Cl ×1 at 0.7093 0.7866 0.4623; neighbours 1 Au at 2.27 Å, 1 Mg at 2.71 Å
Cl ×1 at 0.3534 0.1572 0.5673; neighbours 1 Au at 2.27 Å
O ×1 at 0.3664 0.0408 0.1355; neighbours 1 Se at 1.74 Å, 1 Au at 1.97 Å
O ×1 at 0.2569 0.5944 0.9757; neighbours 1 Se at 1.70 Å, 1 Au at 2.03 Å
O ×1 at 0.9634 0.1925 0.2549; neighbours 1 Se at 1.61 Å
O ×1 at 0.0049 0.8197 0.0640; neighbours 1 Se at 1.77 Å, 1 Au at 2.02 Å, 1 Mg at 2.15 Å
O ×1 at 0.5019 0.7363 0.1793; neighbours 1 Se at 1.67 Å, 2 Mg at 2.12–2.35 Å
O ×1 at 0.0511 0.1870 0.9574; neighbours 1 Se at 1.75 Å, 1 Au at 1.95 Å
O ×1 at 0.6152 0.3690 0.0112; neighbours 1 Se at 1.65 Å, 1 Au at 2.03 Å
O ×1 at 0.9956 0.7636 0.8000; neighbours 1 Se at 1.72 Å, 1 Au at 2.01 Å
O ×1 at 0.1132 0.9548 0.3336; neighbours 1 Se at 1.87 Å, 1 Au at 2.00 Å, 1 Mg at 2.09 Å
O ×1 at 0.9961 0.3730 0.8267; neighbours 1 Se at 1.74 Å, 1 Au at 1.96 Å
O ×1 at 0.6337 0.9633 0.8747; neighbours 1 Se at 1.70 Å, 1 Au at 2.00 Å
O ×1 at 0.9689 0.9793 0.6930; neighbours 1 Se at 1.71 Å, 1 Au at 2.00 Å
Volume 451.4 Å³ per formula unit, formation energy -17.27 eV per formula unit

### MgAu4Se4Cl4O12
Space group P1 (No. 1), 25 atoms in the conventional cell
Cell: a = 4.197 Å, b = 9.817 Å, c = 10.995 Å, α = 98.02 °, β = 99.00 °, γ = 96.43 °
Mg ×1 at 0.0413 0.3893 0.4508; neighbours 1 O at 2.01 Å, 4 Cl at 2.34–2.62 Å
Au ×1 at 0.9716 0.5746 0.8343; neighbours 3 O at 1.96–2.01 Å, 1 Cl at 2.28 Å
Au ×1 at 0.0581 0.0044 0.9752; neighbours 4 O at 1.97–1.99 Å
Au ×1 at 0.0227 0.4444 0.1944; neighbours 2 O at 2.03–2.10 Å
Au ×1 at 0.9690 0.9821 0.4766; neighbours 2 O at 1.98 Å, 2 Cl at 2.25–2.32 Å
Se ×1 at 0.2200 0.8450 0.7201; neighbours 3 O at 1.70–1.73 Å
Se ×1 at 0.8851 0.7303 0.1012; neighbours 3 O at 1.67–1.73 Å
Se ×1 at 0.2684 0.2975 0.9157; neighbours 3 O at 1.63–1.77 Å
Se ×1 at 0.7201 0.1193 0.2321; neighbours 3 O at 1.67–1.73 Å
Cl ×1 at 0.5764 0.5017 0.4484; neighbours 2 Mg at 2.34–2.39 Å
Cl ×1 at 0.2554 0.4863 0.6878; neighbours 1 Au at 2.28 Å, 1 Mg at 2.62 Å
Cl ×1 at 0.7499 0.1838 0.5301; neighbours 1 Au at 2.32 Å, 1 Mg at 2.57 Å
Cl ×1 at 0.2030 0.7909 0.4279; neighbours 1 Au at 2.25 Å
O ×1 at 0.3587 0.9446 0.8618; neighbours 1 Se at 1.70 Å, 1 Au at 1.99 Å
O ×1 at 0.3984 0.2987 0.0639; neighbours 1 Se at 1.63 Å
O ×1 at 0.8982 0.7395 0.7496; neighbours 1 Se at 1.71 Å, 1 Au at 2.01 Å
O ×1 at 0.9611 0.1542 0.8795; neighbours 1 Se at 1.75 Å, 1 Au at 1.97 Å
O ×1 at 0.9719 0.4124 0.9197; neighbours 1 Se at 1.77 Å, 1 Au at 1.96 Å
O ×1 at 0.1751 0.8517 0.0674; neighbours 1 Se at 1.73 Å, 1 Au at 1.99 Å
O ×1 at 0.6973 0.6489 0.9534; neighbours 1 Se at 1.73 Å, 1 Au at 1.99 Å
O ×1 at 0.9898 0.2688 0.2837; neighbours 1 Se at 1.72 Å, 1 Mg at 2.01 Å, 1 Au at 2.10 Å
O ×1 at 0.9765 0.9537 0.6517; neighbours 1 Se at 1.73 Å, 1 Au at 1.98 Å
O ×1 at 0.1650 0.6295 0.1437; neighbours 1 Se at 1.67 Å, 1 Au at 2.03 Å
O ×1 at 0.7458 0.0660 0.0836; neighbours 1 Se at 1.67 Å, 1 Au at 1.99 Å
O ×1 at 0.9572 0.0073 0.2999; neighbours 1 Se at 1.73 Å, 1 Au at 1.99 Å
Volume 438.9 Å³ per formula unit, formation energy -16.70 eV per formula unit

### MgAu4Se4Cl4O12
Space group P1 (No. 1), 25 atoms in the conventional cell
Cell: a = 4.458 Å, b = 10.050 Å, c = 10.744 Å, α = 70.33 °, β = 87.28 °, γ = 88.91 °
Mg ×1 at 0.5120 0.7026 0.1800; neighbours 3 O at 1.88–2.07 Å, 1 Cl at 2.39 Å
Au ×1 at 0.0479 0.4394 0.8106; neighbours 3 O at 1.98–2.00 Å, 1 Cl at 2.26 Å
Au ×1 at 0.0007 0.9755 0.9910; neighbours 4 O at 1.96–2.02 Å
Au ×1 at 0.1301 0.4326 0.2441; neighbours 1 O at 2.02 Å, 1 Cl at 2.24 Å
Au ×1 at 0.9986 0.0425 0.4881; neighbours 2 O at 1.97–2.00 Å, 2 Cl at 2.28 Å
Se ×1 at 0.7917 0.1871 0.7078; neighbours 3 O at 1.70 Å
Se ×1 at 0.2064 0.2265 0.0875; neighbours 3 O at 1.68–1.75 Å
Se ×1 at 0.8473 0.7168 0.8921; neighbours 3 O at 1.66–1.74 Å
Se ×1 at 0.0597 0.8418 0.3140; neighbours 3 O at 1.64–1.80 Å
Cl ×1 at 0.3147 0.5339 0.3813; neighbours 1 Au at 2.24 Å, 1 Mg at 2.39 Å
Cl ×1 at 0.7193 0.5608 0.6593; neighbours 1 Au at 2.26 Å
Cl ×1 at 0.3292 0.8621 0.5744; neighbours 1 Au at 2.28 Å
Cl ×1 at 0.6437 0.2137 0.4151; neighbours 1 Au at 2.28 Å
O ×1 at 0.7007 0.0588 0.8559; neighbours 1 Se at 1.71 Å, 1 Au at 1.98 Å
O ×1 at 0.6934 0.6466 0.0436; neighbours 1 Se at 1.66 Å, 1 Mg at 1.88 Å
O ×1 at 0.0762 0.2777 0.7432; neighbours 1 Se at 1.70 Å, 1 Au at 1.99 Å
O ×1 at 0.1224 0.8191 0.9253; neighbours 1 Se at 1.74 Å, 1 Au at 1.98 Å
O ×1 at 0.1101 0.5926 0.8839; neighbours 1 Se at 1.72 Å, 1 Au at 1.98 Å
O ×1 at 0.9125 0.1404 0.0446; neighbours 1 Se at 1.75 Å, 1 Au at 1.96 Å
O ×1 at 0.3523 0.3282 0.9360; neighbours 1 Se at 1.71 Å, 1 Au at 2.00 Å
O ×1 at 0.7312 0.7940 0.2818; neighbours 1 Se at 1.64 Å, 1 Mg at 1.95 Å
O ×1 at 0.0460 0.0890 0.6502; neighbours 1 Se at 1.71 Å, 1 Au at 1.97 Å
O ×1 at 0.9609 0.3372 0.1251; neighbours 1 Se at 1.68 Å, 1 Au at 2.02 Å
O ×1 at 0.2388 0.8784 0.1519; neighbours 1 Se at 1.80 Å, 1 Au at 2.02 Å, 1 Mg at 2.07 Å
O ×1 at 0.9821 0.0089 0.3154; neighbours 1 Se at 1.71 Å, 1 Au at 2.00 Å
Volume 452.7 Å³ per formula unit, formation energy -17.40 eV per formula unit

### Au3N3Cl12O2
Space group P1 (No. 1), 40 atoms in the conventional cell
Cell: a = 8.264 Å, b = 9.294 Å, c = 13.306 Å, α = 76.74 °, β = 78.63 °, γ = 80.08 °
Au ×1 at 0.0491 0.8183 0.4142; neighbours 4 Cl at 2.24–2.42 Å
Au ×1 at 0.0285 0.1145 0.1170; neighbours 4 Cl at 2.26–2.30 Å
Au ×1 at 0.1177 0.0330 0.6191; neighbours 4 Cl at 2.26–2.30 Å
Au ×1 at 0.7966 0.0265 0.9000; neighbours 4 Cl at 2.25–2.40 Å
Au ×1 at 0.6184 0.4610 0.2638; neighbours 4 Cl at 2.28–2.29 Å
Au ×1 at 0.4486 0.5807 0.7573; neighbours 4 Cl at 2.27–2.30 Å
N ×1 at 0.8079 0.6612 0.9464; neighbours 1 Cl at 1.66 Å
N ×1 at 0.6479 0.8621 0.4051; neighbours 1 Cl at 1.65 Å
N ×1 at 0.1070 0.4019 0.3084; neighbours 1 O at 1.07 Å
N ×1 at 0.4336 0.8863 0.1559; neighbours 1 O at 1.08 Å
N ×1 at 0.8881 0.4032 0.6396; neighbours 1 O at 1.08 Å
N ×1 at 0.3955 0.1827 0.7919; neighbours 1 O at 1.08 Å
Cl ×1 at 0.9333 0.6050 0.4472; neighbours 1 Au at 2.26 Å
Cl ×1 at 0.2932 0.1731 0.0885; neighbours 1 Au at 2.28 Å
Cl ×1 at 0.1866 0.2707 0.5701; neighbours 1 Au at 2.29 Å
Cl ×1 at 0.5548 0.9324 0.9206; neighbours 1 Au at 2.26 Å
Cl ×1 at 0.1642 0.0356 0.3700; neighbours 1 Au at 2.29 Å
Cl ×1 at 0.7615 0.0618 0.1447; neighbours 1 Au at 2.28 Å
Cl ×1 at 0.0552 0.7954 0.6629; neighbours 1 Au at 2.27 Å
Cl ×1 at 0.0484 0.1142 0.8689; neighbours 1 Au at 2.29 Å
Cl ×1 at 0.7768 0.9663 0.4241; neighbours 1 N at 1.65 Å, 1 Au at 2.42 Å
Cl ×1 at 0.9344 0.3614 0.0837; neighbours 1 Au at 2.26 Å
Cl ×1 at 0.3915 0.9438 0.6105; neighbours 1 Au at 2.26 Å
Cl ×1 at 0.9445 0.7788 0.9308; neighbours 1 N at 1.66 Å, 1 Au at 2.40 Å
Cl ×1 at 0.3006 0.6807 0.4137; neighbours 1 Au at 2.24 Å
Cl ×1 at 0.1225 0.8632 0.1511; neighbours 1 Au at 2.30 Å
Cl ×1 at 0.8379 0.1212 0.6340; neighbours 1 Au at 2.30 Å
Cl ×1 at 0.6560 0.2587 0.8814; neighbours 1 Au at 2.25 Å
Cl ×1 at 0.7758 0.6533 0.2105; neighbours 1 Au at 2.29 Å
Cl ×1 at 0.4523 0.2758 0.3213; neighbours 1 Au at 2.29 Å
Cl ×1 at 0.2281 0.4448 0.7974; neighbours 1 Au at 2.30 Å
Cl ×1 at 0.6746 0.7036 0.7236; neighbours 1 Au at 2.27 Å
Cl ×1 at 0.7926 0.3359 0.3792; neighbours 1 Au at 2.29 Å
Cl ×1 at 0.4482 0.5824 0.1469; neighbours 1 Au at 2.28 Å
Cl ×1 at 0.5563 0.4751 0.6140; neighbours 1 Au at 2.30 Å
Cl ×1 at 0.3452 0.6824 0.9002; neighbours 1 Au at 2.27 Å
O ×1 at 0.1155 0.4615 0.2288; neighbours 1 N at 1.07 Å
O ×1 at 0.4610 0.8881 0.2314; neighbours 1 N at 1.08 Å
O ×1 at 0.8992 0.4255 0.7138; neighbours 1 N at 1.08 Å
O ×1 at 0.4510 0.1777 0.7123; neighbours 1 N at 1.08 Å
Volume 483.3 Å³ per formula unit, formation energy 0.04 eV per formula unit

### Au3N3Cl12O2
Space group P1 (No. 1), 40 atoms in the conventional cell
Cell: a = 9.864 Å, b = 10.074 Å, c = 12.094 Å, α = 92.25 °, β = 109.17 °, γ = 116.19 °
Au ×1 at 0.7757 0.8550 0.5802; neighbours 4 Cl at 2.25–2.35 Å
Au ×1 at 0.1583 0.0844 0.9099; neighbours 4 Cl at 2.23–2.39 Å
Au ×1 at 0.2193 0.1435 0.4250; neighbours 4 Cl at 2.24–2.36 Å
Au ×1 at 0.8494 0.9300 0.0813; neighbours 4 Cl at 2.23–2.39 Å
Au ×1 at 0.0619 0.5799 0.7429; neighbours 4 Cl at 2.22–2.43 Å
Au ×1 at 0.9274 0.4235 0.2610; neighbours 4 Cl at 2.23–2.42 Å
N ×1 at 0.4779 0.8370 0.2027; neighbours 1 N at 1.10 Å
N ×1 at 0.5765 0.5492 0.2751; neighbours 1 N at 1.10 Å
N ×1 at 0.4703 0.1351 0.7547
N ×1 at 0.5156 0.5298 0.7548
N ×1 at 0.5680 0.9007 0.2934; neighbours 1 N at 1.10 Å
N ×1 at 0.4470 0.4640 0.2292; neighbours 1 N at 1.10 Å
Cl ×1 at 0.5124 0.7974 0.5423; neighbours 1 Au at 2.27 Å
Cl ×1 at 0.3514 0.3252 0.9331; neighbours 1 Au at 2.26 Å
Cl ×1 at 0.4826 0.1922 0.4763; neighbours 1 Au at 2.27 Å
Cl ×1 at 0.6477 0.6891 0.0435; neighbours 1 Au at 2.26 Å
Cl ×1 at 0.0445 0.9264 0.6237; neighbours 1 Au at 2.28 Å
Cl ×1 at 0.9480 0.8435 0.8736; neighbours 1 Au at 2.29 Å
Cl ×1 at 0.9509 0.0796 0.3695; neighbours 1 Au at 2.27 Å
Cl ×1 at 0.0665 0.1683 0.1265; neighbours 1 Au at 2.29 Å
Cl ×1 at 0.7103 0.6101 0.5703; neighbours 1 Au at 2.25 Å
Cl ×1 at 0.3426 0.0057 0.9790; neighbours 1 Au at 2.23 Å
Cl ×1 at 0.2941 0.3911 0.4525; neighbours 1 Au at 2.24 Å
Cl ×1 at 0.6724 0.0171 0.0131; neighbours 1 Au at 2.23 Å
Cl ×1 at 0.8142 0.1038 0.5970; neighbours 1 O at 1.54 Å, 1 Au at 2.35 Å
Cl ×1 at 0.9862 0.1990 0.8560; neighbours 1 O at 1.52 Å, 1 Au at 2.39 Å
Cl ×1 at 0.1713 0.8916 0.3964; neighbours 1 O at 1.54 Å, 1 Au at 2.36 Å
Cl ×1 at 0.0145 0.8081 0.1372; neighbours 1 O at 1.52 Å, 1 Au at 2.39 Å
Cl ×1 at 0.2995 0.7424 0.7274; neighbours 1 Au at 2.27 Å
Cl ×1 at 0.8226 0.4081 0.7539; neighbours 1 Au at 2.28 Å
Cl ×1 at 0.6871 0.2619 0.2730; neighbours 1 Au at 2.27 Å
Cl ×1 at 0.1701 0.5915 0.2534; neighbours 1 Au at 2.28 Å
Cl ×1 at 0.9209 0.5387 0.5277; neighbours 1 Cl at 2.11 Å, 1 Au at 2.43 Å
Cl ×1 at 0.1910 0.6067 0.9382; neighbours 1 Au at 2.22 Å
Cl ×1 at 0.0635 0.4621 0.4756; neighbours 1 Cl at 2.11 Å, 1 Au at 2.42 Å
Cl ×1 at 0.8024 0.4046 0.0662; neighbours 1 Au at 2.23 Å
O ×1 at 0.8051 0.0843 0.7961; neighbours 1 Cl at 1.52 Å
O ×1 at 0.9959 0.2213 0.6656; neighbours 1 Cl at 1.54 Å
O ×1 at 0.1957 0.9189 0.2019; neighbours 1 Cl at 1.52 Å
O ×1 at 0.9895 0.7793 0.3206; neighbours 1 Cl at 1.54 Å
Volume 497.1 Å³ per formula unit, formation energy 4.47 eV per formula unit

### Rh2Au2N10Cl12O
Space group P1 (No. 1), 27 atoms in the conventional cell
Cell: a = 6.433 Å, b = 8.743 Å, c = 11.352 Å, α = 78.41 °, β = 88.02 °, γ = 70.71 °
Rh ×1 at 0.6788 0.7076 0.7226; neighbours 3 N at 1.85–2.01 Å, 4 Cl at 2.49–2.98 Å
Rh ×1 at 0.5223 0.2817 0.2573; neighbours 3 N at 1.67–2.00 Å, 3 Cl at 2.48–2.75 Å
Au ×1 at 0.0276 0.9808 0.9746; neighbours 2 Cl at 2.24–2.28 Å
Au ×1 at 0.3718 0.0025 0.5090; neighbours 4 Cl at 2.27–2.31 Å
N ×1 at 0.6201 0.2757 0.7383; neighbours 1 N at 1.10 Å
N ×1 at 0.9018 0.7482 0.8217; neighbours 2 Cl at 1.78–1.80 Å, 1 Rh at 2.01 Å
N ×1 at 0.6664 0.2033 0.1452; neighbours 1 Rh at 1.67 Å
N ×1 at 0.9850 0.6847 0.3865; neighbours 1 N at 1.10 Å
N ×1 at 0.5279 0.6088 0.8386; neighbours 1 Cl at 1.66 Å, 1 Rh at 1.85 Å
N ×1 at 0.2097 0.3888 0.1968; neighbours 1 Cl at 1.64 Å, 1 Rh at 2.00 Å
N ×1 at 0.7564 0.2538 0.6760; neighbours 1 N at 1.10 Å
N ×1 at 0.8974 0.5282 0.6782; neighbours 1 Cl at 1.63 Å, 1 Rh at 1.87 Å
N ×1 at 0.5783 0.4786 0.2694; neighbours 1 Cl at 1.66 Å, 1 Rh at 1.90 Å
N ×1 at 0.9317 0.7393 0.2921; neighbours 1 N at 1.10 Å
Cl ×1 at 0.4496 0.7194 0.5466; neighbours 1 Au at 2.31 Å, 1 Rh at 2.49 Å
Cl ×1 at 0.3092 0.2799 0.4718; neighbours 1 Au at 2.27 Å, 1 Rh at 2.75 Å
Cl ×1 at 0.6808 0.4607 0.9464; neighbours 1 N at 1.66 Å, 1 Rh at 2.98 Å
Cl ×1 at 0.1555 0.5086 0.0631; neighbours 1 N at 1.64 Å
Cl ×1 at 0.2800 0.0890 0.0164; neighbours 1 Au at 2.24 Å
Cl ×1 at 0.7658 0.8783 0.9253; neighbours 1 N at 1.80 Å, 1 Au at 2.28 Å
Cl ×1 at 0.4080 0.0113 0.3087; neighbours 1 Au at 2.27 Å, 1 Rh at 2.65 Å
Cl ×1 at 0.3692 0.9905 0.7131; neighbours 1 Au at 2.30 Å, 1 Rh at 2.60 Å
Cl ×1 at 0.8346 0.2007 0.4041; neighbours 1 O at 1.61 Å, 1 Rh at 2.48 Å
Cl ×1 at 0.9265 0.8785 0.6830; neighbours 1 N at 1.78 Å, 1 Rh at 2.50 Å
Cl ×1 at 0.4550 0.6617 0.1829; neighbours 1 N at 1.66 Å
Cl ×1 at 0.1222 0.4280 0.7611; neighbours 1 N at 1.63 Å
O ×1 at 0.9463 0.0114 0.4712; neighbours 1 Cl at 1.61 Å
Volume 590.0 Å³ per formula unit, formation energy 14.10 eV per formula unit

### Au2Ru2N10Cl12O
Space group P1 (No. 1), 27 atoms in the conventional cell
Cell: a = 7.397 Å, b = 7.555 Å, c = 11.756 Å, α = 83.15 °, β = 85.10 °, γ = 64.58 °
Ru ×1 at 0.6163 0.5394 0.7774; neighbours 4 N at 1.67–2.00 Å, 1 Cl at 3.06 Å
Ru ×1 at 0.2595 0.4556 0.1954; neighbours 5 N at 1.66–2.34 Å, 1 Cl at 2.68 Å
Au ×1 at 0.8720 0.0343 0.0182; neighbours 4 Cl at 2.24–2.37 Å
Au ×1 at 0.5500 0.9927 0.4978; neighbours 4 Cl at 2.28–2.49 Å
N ×1 at 0.6139 0.4711 0.9192; neighbours 1 Ru at 1.69 Å
N ×1 at 0.2421 0.4945 0.0540; neighbours 1 Ru at 1.66 Å
N ×1 at 0.8164 0.3079 0.7009; neighbours 1 Cl at 1.57 Å, 1 Ru at 2.00 Å
N ×1 at 0.1345 0.3390 0.7861; neighbours 1 Cl at 1.47 Å
N ×1 at 0.4343 0.6297 0.2441; neighbours 1 Cl at 1.51 Å, 1 Ru at 2.34 Å
N ×1 at 0.0542 0.7375 0.2506; neighbours 1 Cl at 1.54 Å, 1 Ru at 2.16 Å
N ×1 at 0.3935 0.5937 0.7247; neighbours 1 Ru at 1.67 Å
N ×1 at 0.6842 0.7578 0.7663; neighbours 1 Cl at 1.59 Å, 1 Ru at 1.91 Å
N ×1 at 0.5222 0.2195 0.2306; neighbours 2 Cl at 1.68 Å, 1 Ru at 2.03 Å
N ×1 at 0.0967 0.3622 0.2472; neighbours 1 Ru at 1.68 Å
Cl ×1 at 0.2292 0.7870 0.2730; neighbours 2 N at 1.51–1.54 Å, 1 Ru at 2.68 Å
Cl ×1 at 0.0442 0.2491 0.7177; neighbours 2 N at 1.47–1.57 Å, 1 Ru at 3.06 Å
Cl ×1 at 0.1422 0.0936 0.0426; neighbours 1 Au at 2.27 Å
Cl ×1 at 0.5952 0.9851 0.0016; neighbours 1 Au at 2.26 Å
Cl ×1 at 0.5496 0.9939 0.2860; neighbours 1 N at 1.68 Å, 1 Au at 2.49 Å
Cl ×1 at 0.5808 0.9723 0.7018; neighbours 1 N at 1.59 Å, 1 Au at 2.41 Å
Cl ×1 at 0.7406 0.2215 0.1784; neighbours 1 N at 1.68 Å, 1 Au at 2.37 Å
Cl ×1 at 0.0303 0.8474 0.8750; neighbours 1 Au at 2.24 Å
Cl ×1 at 0.7004 0.6586 0.4969; neighbours 1 Au at 2.28 Å
Cl ×1 at 0.3948 0.3260 0.5013; neighbours 1 Au at 2.28 Å
Cl ×1 at 0.9996 0.1550 0.4320; neighbours 1 O at 1.70 Å
Cl ×1 at 0.1351 0.8073 0.5846; neighbours 1 O at 1.72 Å
O ×1 at 0.9472 0.9679 0.4968; neighbours 2 Cl at 1.70–1.72 Å
Volume 588.6 Å³ per formula unit, formation energy 28.04 eV per formula unit

### PdAu2N4Cl8
Space group P-1 (No. 2), 15 atoms in the conventional cell
Cell: a = 6.829 Å, b = 7.262 Å, c = 7.917 Å, α = 97.81 °, β = 109.57 °, γ = 110.27 °
Pd ×1 at 0.0000 0.5000 0.5000; neighbours 4 N at 2.08 Å, 2 Cl at 2.34 Å
Au ×2 at 0.4264 0.9812 0.2310; neighbours 4 Cl at 2.25–2.34 Å
N ×2 at 0.8714 0.4937 0.7046; neighbours 1 Pd at 2.08 Å
N ×2 at 0.7381 0.5550 0.3211; neighbours 1 Pd at 2.08 Å
Cl ×2 at 0.8273 0.1445 0.3692; neighbours 1 Pd at 2.34 Å, 1 Au at 2.34 Å
Cl ×2 at 0.4637 0.7237 0.0638; neighbours 1 Au at 2.28 Å
Cl ×2 at 0.0437 0.8068 0.0980; neighbours 1 Au at 2.25 Å
Cl ×2 at 0.3920 0.2352 0.4034; neighbours 1 Au at 2.27 Å
Volume 332.7 Å³ per formula unit, formation energy 15.20 eV per formula unit